Crystal structures (computed, machine-learned potential, ±0.7 kcal/mol per atom)

LiTb6B3O14
Space group P2_1/c (No. 14), 96 atoms in the conventional cell
Cell: a = 8.391 Å, b = 15.532 Å, c = 11.967 Å, β = 132.39 °
Li ×4 at 0.1046 0.6111 0.4353; neighbours 4 O at 2.00–2.22 Å
Tb ×4 at 0.4453 0.8223 0.3050; neighbours 7 O at 2.23–2.42 Å
Tb ×4 at 0.0147 0.3256 0.0522; neighbours 8 O at 2.27–3.07 Å
Tb ×4 at 0.1569 0.3575 0.4256; neighbours 8 O at 2.25–2.86 Å
Tb ×4 at 0.3345 0.5134 0.2831; neighbours 7 O at 2.27–2.41 Å
Tb ×4 at 0.7629 0.5043 0.0626; neighbours 7 O at 2.28–2.40 Å
Tb ×4 at 0.5871 0.6656 0.1662; neighbours 8 O at 2.21–3.13 Å
B ×4 at 0.4595 0.8275 0.0283; neighbours 3 O at 1.37 Å
B ×4 at 0.2081 0.9986 0.1446; neighbours 3 O at 1.37–1.39 Å
B ×4 at 0.0414 0.6928 0.2240; neighbours 3 O at 1.37–1.39 Å
O ×4 at 0.1128 0.7515 0.1784; neighbours 1 B at 1.39 Å, 3 Tb at 2.36–2.49 Å
O ×4 at 0.3050 0.4679 0.5955; neighbours 1 B at 1.39 Å, 3 Tb at 2.28–3.13 Å
O ×4 at 0.0635 0.4202 0.2192; neighbours 4 Tb at 2.25–2.35 Å
O ×4 at 0.1424 0.9143 0.1155; neighbours 1 B at 1.37 Å, 1 Li at 2.00 Å, 2 Tb at 2.38–2.42 Å
O ×4 at 0.4864 0.9119 0.0113; neighbours 1 B at 1.37 Å, 3 Tb at 2.40–2.68 Å
O ×4 at 0.3605 0.7980 0.0764; neighbours 1 B at 1.37 Å, 1 Li at 2.14 Å, 3 Tb at 2.35–3.07 Å
O ×4 at 0.1780 0.4493 0.7211; neighbours 1 B at 1.37 Å, 1 Li at 2.00 Å, 2 Tb at 2.30–2.40 Å
O ×4 at 0.2975 0.5987 0.1059; neighbours 4 Tb at 2.27–2.35 Å
O ×4 at 0.4709 0.9109 0.4631; neighbours 4 Tb at 2.23–2.29 Å
O ×4 at 0.2870 0.4145 0.1236; neighbours 4 Tb at 2.27–2.34 Å
O ×4 at 0.2778 0.2318 0.1220; neighbours 4 Tb at 2.21–2.32 Å
O ×4 at 0.0495 0.2226 0.2215; neighbours 1 B at 1.38 Å, 1 Li at 2.22 Å, 3 Tb at 2.44–2.86 Å
O ×4 at 0.0532 0.6070 0.2027; neighbours 1 B at 1.37 Å, 3 Tb at 2.36–2.89 Å
O ×4 at 0.5534 0.7666 0.0044; neighbours 1 B at 1.38 Å, 3 Tb at 2.35–2.42 Å
Volume 288.0 Å³ per formula unit, formation energy -1933 kcal/mol

Rb2Re3Se6
Space group C2/c (No. 15), 88 atoms in the conventional cell
Cell: a = 17.529 Å, b = 10.057 Å, c = 12.386 Å, β = 91.42 °
Rb ×4 at 0.5000 0.1242 0.7500; neighbours 10 Se at 3.34–4.18 Å
Rb ×4 at 0.0000 0.2239 0.7500; neighbours 8 Se at 3.31–3.60 Å
Rb ×8 at 0.8896 0.2516 0.4812; neighbours 9 Se at 3.27–4.06 Å
Re ×8 at 0.6598 0.3443 0.9754; neighbours 5 Se at 2.51–2.61 Å, 4 Re at 2.64 Å
Re ×8 at 0.7910 0.3254 0.8759; neighbours 5 Se at 2.49–2.61 Å, 4 Re at 2.64–2.66 Å
Re ×8 at 0.7110 0.1094 0.9165; neighbours 5 Se at 2.49–2.61 Å, 4 Re at 2.64–2.66 Å
Se ×8 at 0.6630 0.4057 0.1720; neighbours 3 Re at 2.49–2.53 Å, 2 Rb at 3.31–4.06 Å
Se ×8 at 0.7594 0.0455 0.5649; neighbours 3 Re at 2.50–2.54 Å, 2 Rb at 3.27–3.35 Å
Se ×8 at 0.8327 0.2193 0.2205; neighbours 3 Re at 2.49–2.52 Å, 2 Rb at 3.34–3.37 Å
Se ×8 at 0.9137 0.3685 0.9837; neighbours 3 Re at 2.54 Å, 5 Rb at 3.60–4.18 Å
Se ×8 at 0.5326 0.5357 0.4197; neighbours 1 Se at 2.43 Å, 1 Re at 2.61 Å, 4 Rb at 3.39–4.05 Å
Se ×8 at 0.8506 0.4203 0.7010; neighbours 2 Re at 2.61 Å, 3 Rb at 3.29–3.37 Å
Volume 272.8 Å³ per formula unit, formation energy -193 kcal/mol

In2Ge2O7
Space group C2/m (No. 12), 22 atoms in the conventional cell
Cell: a = 6.659 Å, b = 8.757 Å, c = 4.916 Å, β = 102.54 °
In ×4 at 0.5000 0.1929 0.5000; neighbours 6 O at 2.11–2.22 Å
Ge ×4 at 0.2340 0.0000 0.9073; neighbours 4 O at 1.72–1.75 Å
O ×8 at 0.7598 0.8342 0.2886; neighbours 1 Ge at 1.75 Å, 2 In at 2.11–2.22 Å
O ×2 at 0.0000 0.0000 0.0000; neighbours 2 Ge at 1.72 Å
O ×4 at 0.5905 0.0000 0.7726; neighbours 1 Ge at 1.74 Å, 2 In at 2.16 Å
Volume 139.9 Å³ per formula unit, formation energy -500 kcal/mol